## Lowest-energy products of mixtures of solids, 0 K (calculated, from a machine-learned potential)

Li2S + Ca = 2 Li + CaS   -0.29 ± 0.14 eV
EuN + Sr: no products of lower energy found
BiCl3 + HCl: no products of lower energy found

---

MgF2 + Eu -> Mg + EuF2
Formation energies (kJ/mol): MgF2 -1127; Eu 0; Mg 0; EuF2 -1205.
ΔE = 1×(0) + 1×(-1205) − 1×(-1127) − 1×(0) = -78 ± 8 kJ/mol

PbTe + La2Te3: no products of lower energy found

Sc2Te3 + OsTe2: no products of lower energy found

MnS + TcS2: no products of lower energy found

MoCl4 + RhCl3: no products of lower energy found

ZrTe2 + 4 Pt -> PtTe2 + ZrPt3
Formation energies (kJ/mol): ZrTe2 -297; Pt 0; PtTe2 -114; ZrPt3 -408.
ΔE = 1×(-114) + 1×(-408) − 1×(-297) − 4×(0) = -225 ± 30 kJ/mol

Li2Se + Cd: no products of lower energy found

NbBr5 + GaBr3: no products of lower energy found

BaI2 + Nd: no products of lower energy found

Y2S3 + Mo: no products of lower energy found

---

2 Na2O + Cr → 3 Na + NaCrO2   -0.50 ± 0.14 eV
ZrO2 + Ac2O3: no products of lower energy found
PtI4 + CeI3: no products of lower energy found
InBr3 + Hg: no products of lower energy found